Relaxed crystal structures (computed, ±0.03 eV per atom)

### NaLiMg14O15
Space group Pmm2 (No. 25), 31 atoms in the conventional cell
Cell: a = 4.213 Å, b = 8.439 Å, c = 8.410 Å
Na ×1 at 0.0000 0.0000 0.0034
Li ×1 at 0.0000 0.5000 0.0248
Mg ×1 at 0.0000 0.5000 0.4777
Mg ×1 at 0.0000 0.0000 0.4978
Mg ×2 at 0.5000 0.7471 0.9979
Mg ×2 at 0.5000 0.7489 0.5009
Mg ×1 at 0.5000 0.5000 0.7612
Mg ×1 at 0.5000 0.0000 0.7551
Mg ×1 at 0.5000 0.5000 0.2324
Mg ×1 at 0.5000 0.0000 0.2441
Mg ×2 at 0.0000 0.7733 0.7577
Mg ×2 at 0.0000 0.7501 0.2376
O ×1 at 0.0000 0.0000 0.7347
O ×1 at 0.0000 0.5000 0.2515
O ×1 at 0.0000 0.0000 0.2649
O ×2 at 0.5000 0.7417 0.7492
O ×2 at 0.5000 0.7467 0.2511
O ×1 at 0.5000 0.5000 0.9911
O ×1 at 0.5000 0.0000 0.9967
O ×1 at 0.5000 0.5000 0.5178
O ×1 at 0.5000 0.0000 0.5030
O ×2 at 0.0000 0.7322 0.9899
O ×2 at 0.0000 0.7374 0.5127
Volume 299.0 Å³ per formula unit, formation energy -88.85 eV per formula unit

### Na3LiMg4Si12O30
Space group Ccc2 (No. 37), 200 atoms in the conventional cell
Cell: a = 9.964 Å, b = 17.383 Å, c = 14.548 Å
Na ×4 at 0.5000 0.0000 0.0306
Na ×8 at 0.0674 0.1449 0.5513
Li ×4 at 0.2500 0.2500 0.7550
Mg ×4 at 0.5000 0.5000 0.7506
Mg ×4 at 0.2500 0.2500 0.2453
Mg ×8 at 0.9900 0.1765 0.2651
Si ×8 at 0.2601 0.1280 0.1061
Si ×8 at 0.2677 0.1318 0.9076
Si ×8 at 0.3827 0.0112 0.3228
Si ×8 at 0.2787 0.0332 0.6849
Si ×8 at 0.9381 0.3167 0.1121
Si ×8 at 0.9343 0.3192 0.9012
O ×8 at 0.3068 0.0382 0.1124
O ×8 at 0.3224 0.0422 0.9067
O ×8 at 0.3744 0.0999 0.3615
O ×8 at 0.3824 0.0995 0.6467
O ×8 at 0.0832 0.0704 0.4214
O ×8 at 0.0696 0.0809 0.3317
O ×8 at 0.1245 0.0584 0.6786
O ×8 at 0.1902 0.1405 0.0064
O ×8 at 0.1833 0.1603 0.8237
O ×8 at 0.1625 0.1585 0.1844
O ×8 at 0.1037 0.2523 0.3322
O ×8 at 0.1001 0.2438 0.6712
O ×8 at 0.5946 0.1804 0.4124
O ×8 at 0.6014 0.1767 0.6122
O ×8 at 0.1189 0.3071 0.5068
Volume 629.9 Å³ per formula unit, formation energy -133.81 eV per formula unit

* * *

NaMg3 polymorphs (±0.6 kcal/mol)

1) Fm-3m, 98.6 Å³ per formula unit, relative energy 0.1 kcal/mol; a = 7.333 Å
   Na (0.500, 0.500, 0.000): 14 Mg at 3.18–3.67 Å
   Mg (0.500, 0.000, 0.000): 8 Mg at 3.18 Å, 6 Na at 3.67 Å
   Mg (0.250, 0.750, 0.250): 4 Na at 3.18 Å, 4 Mg at 3.18 Å

2) Pmm2, 99.8 Å³ per formula unit, relative energy 0.0 kcal/mol; a = 3.214 Å, b = 5.302 Å, c = 5.858 Å
   Na (0.500, 0.000, 0.159): 2 Na at 3.21 Å, 10 Mg at 3.27–3.34 Å
   Mg (0.000, 0.000, 0.659): 8 Mg at 3.21–3.26 Å, 4 Na at 3.34 Å
   Mg (0.000, 0.500, 0.350): 8 Mg at 3.21–3.43 Å, 4 Na at 3.30 Å
   Mg (0.500, 0.500, 0.832): 10 Mg at 3.21–3.43 Å, 2 Na at 3.27 Å

3) Pm-3m, 100.8 Å³ per formula unit, relative energy 1.5 kcal/mol; a = 4.653 Å
   Na (0.000, 0.000, 0.000): 12 Mg at 3.29 Å
   Mg (0.500, 0.500, 0.000): 8 Mg at 3.29 Å, 4 Na at 3.29 Å